MgCo2N2 polymorphs (computed, ±0.8 kcal/mol)

1) P-4m2, 60.4 Å³ per formula unit, energy above the lowest 15.5 kcal/mol; a = 3.476 Å, c = 4.997 Å
   Mg (0.000, 0.000, 0.000): 4 N at 2.17 Å
   Co (0.500, 0.500, 0.741): 2 N at 1.74 Å, 2 Co at 2.40–2.59 Å
   N (0.500, 0.000, 0.261): 2 Co at 1.74 Å, 2 Mg at 2.17 Å
2) P1, 49.7 Å³ per formula unit, energy above the lowest 0.0 kcal/mol; a = 3.560 Å, b = 3.738 Å, c = 3.895 Å, α = 77.4 °, β = 85.1 °, γ = 79.3 °
   Mg (0.266, 0.048, 0.953): 4 N at 2.10–2.13 Å
   Co (0.978, 0.714, 0.571): 4 N at 1.86–2.04 Å, 2 Co at 2.41–2.43 Å
   Co (0.560, 0.388, 0.339): 4 N at 1.95–2.12 Å, 2 Co at 2.41–2.43 Å
   N (0.465, 0.877, 0.472): 4 Co at 1.86–1.97 Å, 2 Mg at 2.12 Å
   N (0.028, 0.556, 0.097): 4 Co at 1.98–2.12 Å, 2 Mg at 2.10 Å